## Crystal structures (computed, ±0.05 eV per atom)

### Lu2IrNi
Space group Fm-3m (No. 225), 16 atoms in the conventional cell
Cell: a = 6.617 Å
Lu ×8 at 0.7500 0.2500 0.7500; neighbours 4 Ir at 2.87 Å, 4 Ni at 2.87 Å, 6 Lu at 3.31 Å
Ni ×4 at 0.0000 0.0000 0.0000; neighbours 8 Lu at 2.87 Å, 6 Ir at 3.31 Å
Ir ×4 at 0.0000 0.5000 0.0000; neighbours 8 Lu at 2.87 Å, 6 Ni at 3.31 Å
Volume 72.4 Å³ per formula unit, formation energy -2.92 eV per formula unit

---

### Dy2Cr2C3
Space group C2/m (No. 12), 14 atoms in the conventional cell
Cell: a = 10.512 Å, b = 3.329 Å, c = 5.535 Å, β = 105.67 °
Dy ×4 at 0.6072 0.0000 0.3197; neighbours 5 C at 2.44–2.61 Å, 7 Cr at 3.01–3.47 Å, 8 Dy at 3.33–4.75 Å
Cr ×4 at 0.8442 0.0000 0.1120; neighbours 4 C at 1.90–2.01 Å, 4 Cr at 2.63–3.33 Å, 7 Dy at 3.01–3.47 Å
C ×4 at 0.7813 0.5000 0.2331; neighbours 3 Cr at 1.97–2.01 Å, 3 Dy at 2.44–2.61 Å
C ×2 at 0.0000 0.0000 0.0000; neighbours 2 Cr at 1.90 Å, 4 Dy at 2.47 Å
Volume 93.3 Å³ per formula unit, formation energy -2.53 eV per formula unit

---

### ErNi3Si
Space group I4mm (No. 107), 10 atoms in the conventional cell
Cell: a = 3.762 Å, c = 10.068 Å
Er ×2 at 0.0000 0.0000 0.9893; neighbours 12 Ni at 2.81–3.20 Å, 5 Si at 2.97–3.72 Å, 4 Er at 3.76 Å
Si ×2 at 0.0000 0.0000 0.6198; neighbours 5 Ni at 2.23–2.27 Å, 5 Er at 2.97–3.72 Å
Ni ×4 at 0.0000 0.5000 0.7462; neighbours 2 Si at 2.27 Å, 6 Ni at 2.42–2.66 Å, 4 Er at 3.09–3.20 Å
Ni ×2 at 0.5000 0.5000 0.8982; neighbours 1 Si at 2.23 Å, 4 Ni at 2.42 Å, 4 Er at 2.81 Å
Volume 71.2 Å³ per formula unit, formation energy -2.94 eV per formula unit

---

### Sm
Space group P6_3/mmc (No. 194), 2 atoms in the conventional cell
Cell: a = 3.598 Å, c = 5.774 Å
Sm ×2 at 0.3333 0.6667 0.2500; neighbours 12 Sm at 3.56–3.60 Å
Volume 32.4 Å³ per formula unit, formation energy 0.00 eV per formula unit